Crystal structures (computed, ±0.04 eV/atom)

### AgPaO3
Space group Pm-3m (No. 221), 5 atoms in the conventional cell
Cell: a = 4.301 Å
Pa ×1 at 0.0000 0.0000 0.0000
Ag ×1 at 0.5000 0.5000 0.5000
O ×3 at 0.0000 0.0000 0.5000
Volume 79.6 Å³ per formula unit, formation energy -2.634 eV/atom

### Fe5O8F2
Space group P2_1 (No. 4), 30 atoms in the conventional cell
Cell: a = 5.444 Å, b = 4.600 Å, c = 12.378 Å, β = 100.44 °
Fe ×2 at 0.3338 0.4988 0.4055
Fe ×2 at 0.7426 0.4781 0.9937
Fe ×2 at 0.5141 0.4759 0.1938
Fe ×2 at 0.9509 0.5151 0.7965
Fe ×2 at 0.1443 0.5233 0.6011
O ×2 at 0.2875 0.8017 0.1495
O ×2 at 0.9029 0.8193 0.5327
O ×2 at 0.7160 0.8106 0.7249
O ×2 at 0.0890 0.8197 0.3396
O ×2 at 0.5169 0.7960 0.9419
O ×2 at 0.0103 0.6875 0.9301
O ×2 at 0.2125 0.6922 0.7365
O ×2 at 0.3948 0.6960 0.5378
F ×2 at 0.5953 0.6948 0.3435
F ×2 at 0.7926 0.6910 0.1433
Volume 152.4 Å³ per formula unit, formation energy -1.568 eV/atom

### Rb3IrF6
Space group Fm-3m (No. 225), 40 atoms in the conventional cell
Cell: a = 9.125 Å
Rb ×8 at 0.2500 0.2500 0.7500
Rb ×4 at 0.0000 0.0000 0.0000
Ir ×4 at 0.5000 0.0000 0.0000
F ×24 at 0.0000 0.0000 0.7193
Volume 189.9 Å³ per formula unit, formation energy -2.435 eV/atom